## CuRSO in P4/nmm (No. 129): R = La, Ce, Pr and Nd (calculated, ±0.03 eV/atom)

compound  a (Å)  c (Å)  R–O distance (Å)  formation energy (eV/atom)
CuLaSO    3.972  8.445  2.35              −2.321
CuCeSO    3.928  8.379  2.32              −2.328
CuPrSO    3.908  8.352  2.31              −2.301
CuNdSO    3.888  8.341  2.29              −2.302